# LaTiNO2 polymorphs (calculated, ±0.8 kcal/mol)

a) I4cm, 60.9 Å³ per formula unit, relative energy 0.8 kcal/mol; a = 5.454 Å, c = 8.194 Å
   La: 8 O at 2.46–3.19 Å, 4 N at 2.73 Å
   Ti: 2 N at 1.84–2.26 Å, 4 O at 1.99 Å
   N: 2 Ti at 1.84–2.26 Å, 4 La at 2.73 Å
   O: 2 Ti at 1.99 Å, 4 La at 2.46–3.19 Å
b) P1, 60.8 Å³ per formula unit, relative energy 3.2 kcal/mol; a = 5.573 Å, b = 5.580 Å, c = 7.817 Å, α = 89.8 °, β = 89.9 °, γ = 88.8 °
   La: 7 to 9 O at 2.38–3.30 Å, 3 to 5 N at 2.50–3.00 Å
   Ti: 0 to 4 N at 1.80–2.08 Å, 2 to 6 O at 1.91–2.11 Å
   N: 2 Ti at 1.80–2.08 Å, 4 La at 2.50–3.00 Å
   O: 2 Ti at 1.91–2.11 Å, 4 La at 2.38–3.30 Å
c) C2, 60.8 Å³ per formula unit, relative energy 0.1 kcal/mol; a = 9.544 Å, b = 5.620 Å, c = 5.588 Å, β = 125.7 °
   La: 8 O at 2.40–3.22 Å, 4 N at 2.58–2.98 Å
   Ti: 2 N at 1.86–2.01 Å, 4 O at 1.98–2.15 Å
   N: 2 Ti at 1.86–2.01 Å, 4 La at 2.58–2.98 Å
   O: 2 Ti at 1.98–2.15 Å, 4 La at 2.40–3.22 Å
d) P1, 60.8 Å³ per formula unit, relative energy 0.0 kcal/mol; a = 5.522 Å, b = 5.528 Å, c = 7.967 Å, α = 89.9 °, β = 89.6 °, γ = 90.0 °
   La: 8 O at 2.39–3.21 Å, 4 N at 2.50–3.02 Å
   Ti: 1 to 3 N at 1.83–2.03 Å, 3 to 5 O at 1.97–2.13 Å
   N: 2 Ti at 1.83–2.03 Å, 4 La at 2.50–3.02 Å
   O: 2 Ti at 1.97–2.13 Å, 4 La at 2.39–3.21 Å
e) Pmma, 60.5 Å³ per formula unit, relative energy 3.3 kcal/mol; a = 5.585 Å, b = 3.844 Å, c = 5.641 Å
   La: 8 O at 2.56–3.08 Å, 4 N at 2.81 Å
   Ti: 2 N at 1.91 Å, 4 O at 1.94–2.06 Å
   N: 2 Ti at 1.91 Å, 4 La at 2.81 Å
   O: 2 Ti at 1.94–2.06 Å, 4 La at 2.56–3.08 Å
f) P2_1, 60.8 Å³ per formula unit, relative energy 0.0 kcal/mol; a = 5.518 Å, b = 5.527 Å, c = 7.971 Å, β = 90.4 °
   La: 8 O at 2.40–3.20 Å, 4 N at 2.52–3.00 Å
   Ti: 1 to 3 N at 1.83–2.03 Å, 3 to 5 O at 1.98–2.12 Å
   N: 2 Ti at 1.83–2.03 Å, 4 La at 2.52–3.00 Å
   O: 2 Ti at 1.98–2.12 Å, 4 La at 2.40–3.20 Å

---

# LaTiNbO6 polymorphs (±6 kJ/mol)

1) Pna2_1, 112.0 Å³ per formula unit, energy above the lowest 0.0 kJ/mol
   La: 9 O at 2.46–3.35 Å
   Ti: 6 O at 1.84–2.11 Å
   Nb: 6 O at 1.87–2.19 Å
   O: 1 Nb at 1.87–2.19 Å, 1 Ti at 1.84–2.11 Å, 1 to 2 La at 2.46–3.35 Å

2) C2, 116.3 Å³ per formula unit, energy above the lowest 11.5 kJ/mol
   La: 8 O at 2.41–2.70 Å
   Ti: 6 O at 1.86–2.01 Å
   Nb: 6 O at 1.90–2.05 Å
   O: 1 Ti at 1.86–2.01 Å, 1 Nb at 1.90–2.05 Å, 1 to 2 La at 2.41–2.70 Å